# TiQSi (Pnma), Q = Ni, Pd and Pt (calculated, from a machine-learned potential, ±0.05 eV/atom)

| compound | a (Å) | b (Å) | c (Å) | Q–Si distance (Å) | formation energy from the elements (eV/atom) |
| --- | --- | --- | --- | --- | --- |
| TiNiSi | 6.142 | 3.649 | 7.001 | 2.30 | -0.835 |
| TiPdSi | 6.315 | 3.760 | 7.362 | 2.40 | -0.868 |
| TiPtSi | 6.340 | 3.786 | 7.305 | 2.38 | -1.001 |